## Li2X3P5O18 in C2/c (No. 15): X = V, Cr, Mn and Fe (computed, machine-learned potential, ±3 kJ/mol per atom)

compound,a (Å),b (Å),c (Å),β (°),X–O distance (Å),formation energy (kJ/mol)
Li2V3P5O18,25.573,4.739,12.440,91.7,1.86,−6760
Li2Cr3P5O18,25.455,4.706,12.286,91.7,1.85,−6543
Li2Mn3P5O18,25.020,4.773,12.313,92.5,1.83,−6406
Li2Fe3P5O18,25.490,4.845,12.350,91.4,1.84,−6168

---

## Li2XO4 in R-3 (No. 148): X = Cr, Mo and W (±0.03 eV/atom)

{"compound": "Li2CrO4", "a (Å)": "13.928", "c (Å)": "9.309", "volume per formula unit (Å³)": "86.9", "X–O distance (Å)": "1.65", "formation energy (eV/atom)": "-2.064"}
{"compound": "Li2MoO4", "a (Å)": "14.260", "c (Å)": "9.523", "volume per formula unit (Å³)": "93.2", "X–O distance (Å)": "1.76", "formation energy (eV/atom)": "-2.269"}
{"compound": "Li2WO4", "a (Å)": "14.286", "c (Å)": "9.541", "volume per formula unit (Å³)": "93.7", "X–O distance (Å)": "1.77", "formation energy (eV/atom)": "-2.384"}

---

## Li2JSi4O11 in C2/c (No. 15): J = V, Cr, Mn and Fe (±0.03 eV per atom)

Li2VSi4O11: a 10.542 Å; b 9.556 Å; c 8.021 Å; β 101.3 °; volume per formula unit 198.1 Å³; J–O distance 1.79 Å; formation energy -52.36 eV per formula unit. Li2CrSi4O11: a 10.470 Å; b 9.469 Å; c 7.995 Å; β 100.9 °; volume per formula unit 194.6 Å³; J–O distance 1.81 Å; formation energy -50.44 eV per formula unit. Li2MnSi4O11: a 10.375 Å; b 9.417 Å; c 7.995 Å; β 100.9 °; volume per formula unit 191.7 Å³; J–O distance 1.83 Å; formation energy -49.92 eV per formula unit. Li2FeSi4O11: a 10.896 Å; b 9.242 Å; c 7.962 Å; β 101.4 °; volume per formula unit 196.5 Å³; J–O distance 1.79 Å; formation energy -48.02 eV per formula unit.